# Mixtures of solids and their lowest-energy products at 0 K (computed, from a machine-learned potential)

YN + Ta: no products of lower energy found

2 AuBr3 + 3 Ca → 2 Au + 3 CaBr2
Formation energies (eV): AuBr3 -0.409; Ca 0.000; Au 0.000; CaBr2 -6.963.
ΔE = 2×(0.000) + 3×(-6.963) − 2×(-0.409) − 3×(0.000) ≈ -20.07 ± 0.2 eV

HgI2 + HoI3: no products of lower energy found

GaCl3 + FeCl2: no products of lower energy found

Yb2O3 + Pb: no products of lower energy found

PbSe2 + 2 Ca → Pb + 2 CaSe
Formation energies (eV): PbSe2 -0.97; Ca 0.00; Pb 0.00; CaSe -4.63.
ΔE = 1×(0.00) + 2×(-4.63) − 1×(-0.97) − 2×(0.00) = -8.29 ± 0.19 eV


# Median bond lengths in relaxed crystals

| bond | neighbours | average length, median (Å) | average length, middle 80% (Å) | crystals | example |
| --- | --- | --- | --- | --- | --- |
| Y–N | 4 | 2.29 | 2.27–2.32 | 10 | Ba3Y2N4 |
| Zr–N | 4 | 2.09 | 2.07–2.18 | 19 | Sr3Zr2N4 |
| Nb–N | 4 | 1.96 | 1.93–2.17 | 29 | KNbN2 |
| Mo–N | 4 | 1.87 | 1.84–1.91 | 39 | Cs3Mo2N5 |
| Tc–N | 4 | 1.83 | 1.80–2.01 | 4 | TcN |
| Ru–N | 4 | 1.90 | 1.86–1.96 | 31 | Ca7RuN6 |
| Rh–N | 4 | 1.99 | 1.92–2.04 | 8 | Li3RhN2 |
| Pd–N | 4 | 2.03 | 1.99–2.05 | 31 | K2PdH4N4O10 |
| Ag–N | 4 | 2.32 | 2.26–2.40 | 10 | AgNbN2 |
| Cd–N | 4 | 2.32 | 2.24–2.39 | 41 | Cd7SiN6 |


# Relaxed crystal structures (±5 kJ/mol per atom)

Y2Fe17N3
Space group P6_3/mmc (No. 194), 44 atoms in the conventional cell
Cell: a = 8.622 Å, c = 8.408 Å
Y ×2 at 0.6667 0.3333 0.7500; neighbours 3 N at 2.53 Å, 20 Fe at 3.01–3.26 Å
Y ×2 at 0.0000 0.0000 0.7500; neighbours 3 N at 2.45 Å, 6 Fe at 3.09 Å
Fe ×12 at 0.0534 0.6713 0.7500; neighbours 1 N at 1.88 Å, 10 Fe at 2.37–2.71 Å, 2 Y at 3.09–3.15 Å
Fe ×4 at 0.6667 0.3333 0.1081; neighbours 13 Fe at 2.39–2.71 Å, 1 Y at 3.01 Å
Fe ×12 at 0.3381 0.1690 0.5211; neighbours 1 N at 1.93 Å, 9 Fe at 2.48–2.69 Å, 1 Y at 3.12 Å
Fe ×6 at 0.0000 0.5000 0.5000; neighbours 10 Fe at 2.48–2.65 Å, 2 Y at 3.26 Å
N ×6 at 0.3276 0.1638 0.7500; neighbours 4 Fe at 1.88–1.93 Å, 2 Y at 2.45–2.53 Å
Volume 270.6 Å³ per formula unit, formation energy −464 kJ/mol
Same arrangement of atoms: Ho2Fe17N3, Dy2Fe17N3, Co17Ce2H3

B4C
Space group P1 (No. 1), 70 atoms in the conventional cell
Cell: a = 5.078 Å, b = 5.078 Å, c = 22.273 Å, α = 92.71 °, β = 95.03 °, γ = 114.10 °
B: neighbours 4 to 6 B at 1.67–1.87 Å, 0 to 2 C at 1.53–1.81 Å
C: neighbours 3 to 6 B at 1.53–1.81 Å
Volume 37.1 Å³ per formula unit, formation energy −8 kJ/mol

NaVF4
Space group P2_1/c (No. 14), 24 atoms in the conventional cell
Cell: a = 7.852 Å, b = 5.263 Å, c = 7.512 Å, β = 101.22 °
Na ×4 at 0.6386 0.7844 0.3849; neighbours 6 F at 2.20–2.68 Å
V ×4 at 0.8277 0.2568 0.1991; neighbours 6 F at 1.86–1.98 Å
F ×4 at 0.8266 0.1323 0.4478; neighbours 2 V at 1.97 Å, 1 Na at 2.34 Å
F ×4 at 0.9599 0.5620 0.2946; neighbours 2 V at 1.95–1.97 Å
F ×4 at 0.6266 0.4552 0.1894; neighbours 1 V at 1.88 Å, 3 Na at 2.24–2.68 Å
F ×4 at 0.6928 0.9741 0.1195; neighbours 1 V at 1.86 Å, 2 Na at 2.20–2.34 Å
Volume 76.1 Å³ per formula unit, formation energy −1831 kJ/mol

Na2CdTl
Space group Pmm2 (No. 25), 4 atoms in the conventional cell
Cell: a = 3.292 Å, b = 5.207 Å, c = 5.927 Å
Na ×1 at 0.0000 0.0000 0.2876; neighbours 4 Na at 3.24–3.29 Å, 4 Tl at 3.29 Å, 4 Cd at 3.29–3.49 Å
Na ×1 at 0.0000 0.5000 0.9620; neighbours 4 Na at 3.24–3.29 Å, 4 Tl at 3.29–3.49 Å, 4 Cd at 3.29 Å
Tl ×1 at 0.5000 0.5000 0.4821; neighbours 2 Cd at 3.11 Å, 8 Na at 3.29–3.49 Å, 2 Tl at 3.29 Å
Cd ×1 at 0.5000 0.0000 0.7683; neighbours 2 Tl at 3.11 Å, 8 Na at 3.29–3.49 Å, 2 Cd at 3.29 Å
Volume 101.6 Å³ per formula unit, formation energy −37 kJ/mol


# Median bond lengths in relaxed crystals

bond,neighbours,"average length, median (Å)","average length, middle 80% (Å)",crystals,example
Y(III)–N,4,2.29,2.26–2.34,9,K3YN2


# YN polymorphs (±1.3 kJ/mol)

a) P6_3/mmc, 34.0 Å³ per formula unit, energy above the lowest 27.5 kJ/mol
   Y: 5 N at 2.31–2.44 Å
   N: 5 Y at 2.31–2.44 Å

b) Fm-3m, 29.0 Å³ per formula unit, energy above the lowest 0.0 kJ/mol
   Y: 6 N at 2.44 Å
   N: 6 Y at 2.44 Å

c) F-43m, 36.3 Å³ per formula unit, energy above the lowest 69.1 kJ/mol
   Y: 4 N at 2.28 Å
   N: 4 Y at 2.28 Å

d) P-6m2, 29.2 Å³ per formula unit, energy above the lowest 99.1 kJ/mol
   Y: 6 N at 2.45 Å
   N: 6 Y at 2.45 Å


# Mixtures of solids and their lowest-energy products at 0 K

2 YN + 3 Hf -> 2 Y + Hf3N2   -14 ± 60 kJ/mol
6 MnO + IrO2 -> Ir + 2 Mn3O4   -221 ± 30 kJ/mol
ScBr3 + Pd: no products of lower energy found
EuBr2 + 2 Cs -> Eu + 2 CsBr   -101 ± 10 kJ/mol


# Median bond lengths in relaxed crystals

bond  neighbours  average length, median (Å)  average length, middle 80% (Å)  crystals  example
Y–N   4           2.29                        2.27–2.32                       10        Ba3Y2N4
Y–N   5           2.36                        2.31–2.48                       8         YMnN2
Y–N   6           2.39                        2.32–2.45                       25        YTcN3
Y–N   7           2.44                        2.41–2.50                       6         YH33B3N7


# Mixtures of solids and their lowest-energy products at 0 K

YN + Pm: no products of lower energy found

3 AsCl5 + 5 Ac ⟶ 3 As + 5 AcCl3
Formation energies (kJ/mol): AsCl5 -342.1; Ac 0.0; As 0.0; AcCl3 -1108.9.
ΔE = 3×(0.0) + 5×(-1108.9) − 3×(-342.1) − 5×(0.0) ≈ -4518 ± 40 kJ/mol


YN + Sc -> Y + ScN
Formation energies (eV): YN -3.85; Sc 0.00; Y 0.00; ScN -4.27.
ΔE = 1×(0.00) + 1×(-4.27) − 1×(-3.85) − 1×(0.00) = -0.42 ± 0.3 eV

8 SbI3 + 24 Hg -> 3 Hg2I2 + 2 Hg4Sb2I3 + 2 Hg5Sb2I6
Formation energies (eV): SbI3 -1.310; Hg 0.000; Hg2I2 -1.191; Hg4Sb2I3 -1.997; Hg5Sb2I6 -3.588.
ΔE = 3×(-1.191) + 2×(-1.997) + 2×(-3.588) − 8×(-1.310) − 24×(0.000) ≈ -4.26 ± 0.8 eV

3 GeS + 2 La -> 3 Ge + La2S3
Formation energies (eV): GeS -0.61; La 0.00; Ge 0.00; La2S3 -12.45.
ΔE = 3×(0.00) + 1×(-12.45) − 3×(-0.61) − 2×(0.00) = -10.62 ± 0.3 eV

Hf3N4 + Zr3N4: no products of lower energy found


# Solid-state reactions, energies at 0 K

2 YN + Lu2Te3 → Y2Te3 + 2 LuN   -19 ± 7 kcal/mol
MgTe + SrF2 → MgF2 + SrTe   -19 ± 3 kcal/mol